# Mixtures of solids and their lowest-energy products at 0 K (computed)

PtF4 + BF3: no products of lower energy found
Tm2Te3 + Tl: no products of lower energy found
2 Lu2O3 + 3 ZrO2 = Lu4Zr3O12   -9 ± 7 kcal/mol
PdSe + ThSe2: no products of lower energy found
2 TmI3 + Zn = 2 TmI2 + ZnI2   -1 ± 4 kcal/mol
ReF7 + InF3: no products of lower energy found